## Crystal structures of MoSe2Cl4O (computed, from a machine-learned potential, ±1.2 kcal/mol)

1) P2_1/c, 195.4 Å³ per formula unit, relative energy 0.2 kcal/mol
   Mo: 1 O at 1.65 Å, 5 Cl at 2.31–2.96 Å
   Se: 2 Se at 2.29–2.31 Å
   Cl: 1 to 2 Mo at 2.31–2.96 Å
   O: 1 Mo at 1.65 Å

2) P2_1/c, 196.1 Å³ per formula unit, relative energy 0.0 kcal/mol
   Mo: 1 O at 1.65 Å, 5 Cl at 2.31–2.93 Å
   Se: 2 Se at 2.29–2.31 Å
   Cl: 1 to 2 Mo at 2.31–2.93 Å
   O: 1 Mo at 1.65 Å